Relaxed crystal structures (computed, ±3 kJ/mol per atom)

BaSrCaSeO6
Space group F-43m (No. 216), 40 atoms in the conventional cell
Cell: a = 8.059 Å
Ba ×4 at 0.0000 0.5000 0.5000; neighbours 12 O at 2.86 Å
Sr ×4 at 0.0000 0.0000 0.5000; neighbours 12 O at 2.86 Å
Ca ×4 at 0.2500 0.2500 0.7500; neighbours 6 O at 2.24 Å
Se ×4 at 0.7500 0.2500 0.7500; neighbours 6 O at 1.79 Å
O ×24 at 0.0276 0.2500 0.2500; neighbours 1 Se at 1.79 Å, 1 Ca at 2.24 Å, 2 Sr at 2.86 Å, 2 Ba at 2.86 Å
Volume 130.9 Å³ per formula unit, formation energy -2396 kJ/mol

SmEuHf4O12
Space group Amm2 (No. 38), 36 atoms in the conventional cell
Cell: a = 8.010 Å, b = 8.231 Å, c = 7.836 Å
Sm ×2 at 0.5000 0.5000 0.4498; neighbours 6 O at 2.19–2.60 Å
Eu ×2 at 0.0000 0.5000 0.0104; neighbours 8 O at 2.37–2.79 Å
Hf ×8 at 0.7515 0.2759 0.7482; neighbours 6 O at 2.01–2.31 Å
O ×8 at 0.7727 0.6846 0.0100; neighbours 2 Hf at 2.02–2.08 Å, 1 Eu at 2.37 Å
O ×4 at 0.6890 0.5000 0.6684; neighbours 2 Hf at 2.01 Å, 1 Sm at 2.29 Å
O ×4 at 0.7847 0.5000 0.2899; neighbours 2 Hf at 2.31 Å, 1 Sm at 2.60 Å, 1 Eu at 2.79 Å
O ×4 at 0.5000 0.7132 0.2823; neighbours 2 Hf at 2.10 Å, 1 Sm at 2.19 Å
O ×4 at 0.0000 0.3225 0.7658; neighbours 2 Hf at 2.03 Å, 1 Eu at 2.41 Å
Volume 258.3 Å³ per formula unit, formation energy -5749 kJ/mol